## NaMnPO4 polymorphs (computed, from a machine-learned potential, ±5 kJ/mol)

A) Pnma, 82.0 Å³ per formula unit, energy above the lowest 0.0 kJ/mol
   Na: 6 O at 2.32–2.42 Å
   Mn: 6 O at 2.11–2.29 Å
   P: 4 O at 1.52–1.55 Å
   O: 1 P at 1.55 Å, 2 Mn at 2.18–2.29 Å, 1 Na at 2.42 Å
   O: 1 P at 1.54 Å, 1 Mn at 2.11 Å, 2 Na at 2.32 Å
   O: 1 P at 1.52 Å, 1 Mn at 2.18 Å, 2 Na at 2.34 Å

B) Pnma, 78.7 Å³ per formula unit, energy above the lowest 5.8 kJ/mol
   Na: 10 O at 2.31–3.03 Å
   Mn: 6 O at 2.07–2.36 Å
   P: 4 O at 1.53–1.56 Å
   O: 1 P at 1.56 Å, 2 Mn at 2.20 Å, 2 Na at 2.45–2.63 Å
   O: 1 P at 1.55 Å, 2 Na at 2.35–2.73 Å, 2 Mn at 2.36 Å
   O: 1 P at 1.53 Å, 1 Mn at 2.07 Å, 3 Na at 2.31–3.03 Å

---

## Na7Mn16O32 polymorphs (±7 meV/atom)

A) P1, 603.1 Å³ per formula unit, relative energy 0 meV/atom
   Na: 4 O at 2.09–2.18 Å
   Mn: 6 O at 1.85–2.26 Å
   O: 3 Mn at 1.85–2.26 Å, 0 to 1 Na at 2.09–2.18 Å
B) C2, 602.3 Å³ per formula unit, relative energy 1 meV/atom
   Na: 4 O at 2.10–2.17 Å
   Mn: 6 O at 1.85–2.22 Å
   O: 3 Mn at 1.85–2.22 Å, 0 to 1 Na at 2.10–2.17 Å